Relaxed crystal structures (calculated, ±0.05 eV/atom)

SrNi2P2
Space group Immm (No. 71), 30 atoms in the conventional cell
Cell: a = 3.932 Å, b = 10.414 Å, c = 11.820 Å
Sr ×4 at 0.0000 0.5000 0.8149; neighbours 10 P at 3.12–3.58 Å, 8 Ni at 3.18–3.31 Å, 4 Sr at 3.72–4.38 Å
Sr ×2 at 0.5000 0.0000 0.0000; neighbours 8 P at 3.21 Å, 8 Ni at 3.29–3.46 Å, 4 Sr at 3.72–3.93 Å
Ni ×8 at 0.5000 0.7382 0.8439; neighbours 4 P at 2.25–2.29 Å, 4 Ni at 2.70–2.98 Å, 4 Sr at 3.18–3.31 Å
Ni ×4 at 0.0000 0.2729 0.0000; neighbours 4 P at 2.28–2.30 Å, 4 Ni at 2.70 Å, 4 Sr at 3.22–3.46 Å
P ×8 at 0.5000 0.6573 0.6640; neighbours 4 Ni at 2.25–2.29 Å, 5 Sr at 3.12–3.58 Å
P ×4 at 0.5000 0.3875 0.0000; neighbours 4 Ni at 2.26–2.30 Å, 1 P at 2.34 Å, 4 Sr at 3.17 Å
Volume 80.7 Å³ per formula unit, formation energy -0.832 eV/atom

---

Rb5Hg19
Space group I4/m (No. 87), 48 atoms in the conventional cell
Cell: a = 11.486 Å, c = 10.357 Å
Rb ×2 at 0.5000 0.5000 0.0000; neighbours 16 Hg at 3.71–3.89 Å, 4 Rb at 4.77 Å
Rb ×8 at 0.6723 0.8774 0.0000; neighbours 17 Hg at 3.55–4.11 Å, 2 Rb at 4.77–4.86 Å
Hg ×16 at 0.1139 0.7068 0.6398; neighbours 5 Hg at 2.90–3.02 Å, 5 Rb at 3.63–4.11 Å
Hg ×4 at 0.0000 0.5000 0.2500; neighbours 4 Hg at 2.94 Å, 4 Rb at 3.55 Å
Hg ×16 at 0.5774 0.6739 0.2890; neighbours 6 Hg at 2.95–3.09 Å, 4 Rb at 3.63–3.95 Å
Hg ×2 at 0.0000 0.0000 0.0000; neighbours 8 Hg at 3.09 Å, 4 Rb at 4.02 Å
Volume 683.2 Å³ per formula unit, formation energy -0.198 eV/atom